# Relaxed crystal structures (calculated, machine-learned potential, ±0.05 eV per atom)

ZrHg
Space group P4/mmm (No. 123), 2 atoms in the conventional cell
Cell: a = 3.135 Å, c = 4.190 Å
Zr ×1 at 0.5000 0.5000 0.5000; neighbours 8 Hg at 3.05 Å, 6 Zr at 3.13–4.19 Å
Hg ×1 at 0.0000 0.0000 0.0000; neighbours 8 Zr at 3.05 Å, 4 Hg at 3.13 Å
Volume 41.2 Å³ per formula unit, formation energy -0.72 eV per formula unit
Same arrangement of atoms: UPb

---

CuPbF6
Space group P-1 (No. 2), 8 atoms in the conventional cell
Cell: a = 5.035 Å, b = 5.053 Å, c = 5.488 Å, α = 63.54 °, β = 89.60 °, γ = 62.40 °
Cu ×1 at 0.0000 0.0000 0.0000; neighbours 6 F at 1.92–2.22 Å
Pb ×1 at 0.5000 0.0000 0.5000; neighbours 6 F at 2.00–2.08 Å
F ×2 at 0.1061 0.1335 0.2443; neighbours 1 Cu at 1.92 Å, 1 Pb at 2.08 Å
F ×2 at 0.2377 0.1491 0.7576; neighbours 1 Cu at 1.92 Å, 1 Pb at 2.08 Å
F ×2 at 0.4144 0.4798 0.2604; neighbours 1 Pb at 2.00 Å, 1 Cu at 2.22 Å
Volume 107.2 Å³ per formula unit, formation energy -15.15 eV per formula unit


# Relaxed crystal structures (±0.7 kcal/mol per atom)

### Li2CuF5
Space group P-1 (No. 2), 16 atoms in the conventional cell
Cell: a = 4.892 Å, b = 5.424 Å, c = 7.295 Å, α = 98.10 °, β = 105.73 °, γ = 114.99 °
Li ×2; neighbours 6 F at 1.88–2.25 Å
Li ×2; neighbours 5 F at 1.83–2.23 Å
Cu ×1; neighbours 6 F at 1.86–1.88 Å
Cu ×1; neighbours 6 F at 1.76–2.32 Å
F ×2; neighbours 1 Cu at 1.76 Å, 2 Li at 2.08–2.23 Å
F ×2; neighbours 2 Li at 1.83–1.88 Å, 1 Cu at 1.86 Å
F ×2; neighbours 1 Cu at 1.76 Å, 2 Li at 1.93–1.96 Å
F ×2; neighbours 2 Cu at 1.88–2.32 Å, 2 Li at 1.97–2.05 Å
F ×2; neighbours 1 Cu at 1.87 Å, 3 Li at 1.93–2.25 Å
Volume 80.7 Å³ per formula unit, formation energy -430 kcal/mol

### FeN5S4Br4
Space group P1 (No. 1), 28 atoms in the conventional cell
Cell: a = 6.546 Å, b = 7.325 Å, c = 13.569 Å, α = 80.64 °, β = 86.24 °, γ = 82.68 °
Fe ×1; neighbours 4 Br at 2.30–2.40 Å
Fe ×1; neighbours 4 Br at 2.30–2.37 Å
S ×1; neighbours 2 N at 1.56 Å
S ×1; neighbours 2 N at 1.62 Å
S ×1; neighbours 2 N at 1.63 Å, 1 S at 2.40 Å
S ×1; neighbours 2 N at 1.61 Å
S ×1; neighbours 2 N at 1.56 Å
S ×1; neighbours 2 N at 1.62 Å
S ×1; neighbours 2 N at 1.63 Å, 1 S at 2.40 Å
S ×1; neighbours 2 N at 1.62 Å
Br ×1; neighbours 1 Fe at 2.33 Å
Br ×1; neighbours 1 Fe at 2.35 Å
Br ×1; neighbours 1 Fe at 2.30 Å
Br ×1; neighbours 1 Fe at 2.35 Å
Br ×1; neighbours 1 Fe at 2.34 Å
Br ×1; neighbours 1 Fe at 2.37 Å
Br ×1; neighbours 1 Fe at 2.40 Å
Br ×1; neighbours 1 Fe at 2.30 Å
N ×1
N ×1
N ×1; neighbours 2 S at 1.57–1.63 Å
N ×1; neighbours 2 S at 1.63 Å
N ×1; neighbours 2 S at 1.56–1.64 Å
N ×1; neighbours 2 S at 1.61 Å
N ×1; neighbours 2 S at 1.57–1.63 Å
N ×1; neighbours 2 S at 1.62 Å
N ×1; neighbours 2 S at 1.56–1.63 Å
N ×1; neighbours 2 S at 1.62 Å
Volume 318.0 Å³ per formula unit, formation energy 189 kcal/mol

### Sr2CuOsO6
Space group I4/m (No. 87), 20 atoms in the conventional cell
Cell: a = 5.323 Å, c = 8.528 Å
Sr ×4; neighbours 12 O at 2.59–3.13 Å
Cu ×2; neighbours 6 O at 1.95–2.32 Å
Os ×2; neighbours 6 O at 1.90–1.94 Å
O ×4; neighbours 1 Os at 1.94 Å, 1 Cu at 2.32 Å, 4 Sr at 2.67 Å
O ×8; neighbours 1 Os at 1.90 Å, 1 Cu at 1.95 Å, 4 Sr at 2.59–3.13 Å
Volume 120.8 Å³ per formula unit, formation energy -449 kcal/mol

### Na3Mo4P5O24
Space group Cc (No. 9), 144 atoms in the conventional cell
Cell: a = 16.625 Å, b = 8.489 Å, c = 14.996 Å, β = 118.42 °
Na ×4; neighbours 6 O at 2.43–2.70 Å
Na ×4; neighbours 6 O at 2.37–2.61 Å
Na ×4; neighbours 5 O at 2.27–2.72 Å
Mo ×4; neighbours 6 O at 1.68–2.10 Å
Mo ×4; neighbours 6 O at 1.68–2.11 Å
Mo ×4; neighbours 6 O at 1.66–2.17 Å
Mo ×4; neighbours 6 O at 1.66–2.13 Å
P ×4; neighbours 4 O at 1.52–1.54 Å
P ×4; neighbours 4 O at 1.52–1.55 Å
P ×4; neighbours 4 O at 1.51–1.55 Å
P ×4; neighbours 4 O at 1.50–1.55 Å
P ×4; neighbours 4 O at 1.49–1.55 Å
O ×4; neighbours 1 P at 1.53 Å, 1 Mo at 2.03 Å, 1 Na at 2.61 Å
O ×4; neighbours 1 P at 1.53 Å, 1 Mo at 2.06 Å, 1 Na at 2.70 Å
O ×4; neighbours 1 P at 1.53 Å, 1 Mo at 2.02 Å
O ×4; neighbours 1 P at 1.54 Å, 1 Mo at 2.05 Å, 1 Na at 2.35 Å
O ×4; neighbours 1 P at 1.53 Å, 1 Mo at 2.01 Å, 1 Na at 2.72 Å
O ×4; neighbours 1 P at 1.52 Å, 1 Mo at 1.99 Å
O ×4; neighbours 1 P at 1.53 Å, 1 Mo at 2.00 Å, 1 Na at 2.59 Å
O ×4; neighbours 1 P at 1.54 Å, 1 Mo at 2.01 Å, 1 Na at 2.50 Å
O ×4; neighbours 1 P at 1.50 Å, 1 Mo at 2.10 Å
O ×4; neighbours 1 P at 1.49 Å, 1 Mo at 2.11 Å
O ×4; neighbours 1 P at 1.51 Å, 1 Mo at 1.99 Å
O ×4; neighbours 1 P at 1.52 Å, 1 Mo at 1.98 Å
O ×4; neighbours 1 Mo at 1.68 Å, 1 Na at 2.43 Å
O ×4; neighbours 1 Mo at 1.68 Å, 1 Na at 2.42 Å
O ×4; neighbours 1 P at 1.54 Å, 1 Mo at 2.17 Å, 2 Na at 2.53–2.58 Å
O ×4; neighbours 1 P at 1.52 Å, 1 Mo at 2.13 Å, 1 Na at 2.62 Å
O ×4; neighbours 1 P at 1.55 Å, 1 Mo at 2.06 Å, 1 Na at 2.27 Å
O ×4; neighbours 1 P at 1.55 Å, 1 Mo at 2.06 Å, 1 Na at 2.37 Å
O ×4; neighbours 1 P at 1.55 Å, 1 Mo at 2.04 Å, 1 Na at 2.52 Å
O ×4; neighbours 1 P at 1.55 Å, 1 Mo at 2.05 Å, 1 Na at 2.47 Å
O ×4; neighbours 1 P at 1.54 Å, 1 Mo at 2.01 Å, 1 Na at 2.37 Å
O ×4; neighbours 1 P at 1.53 Å, 1 Mo at 2.01 Å, 1 Na at 2.47 Å
O ×4; neighbours 1 Mo at 1.66 Å
O ×4; neighbours 1 Mo at 1.66 Å
Volume 465.3 Å³ per formula unit, formation energy -1928 kcal/mol